# Relaxed crystal structures (calculated, machine-learned potential, ±5 kJ/mol per atom)

ErNiAs
Space group P6_3/mmc (No. 194), 12 atoms in the conventional cell
Cell: a = 4.028 Å, c = 14.916 Å
Er ×2 at 0.0000 0.0000 0.7500; neighbours 6 Ni at 2.90 Å, 6 As at 3.02 Å, 8 Er at 3.73–4.03 Å
Er ×2 at 0.0000 0.0000 0.5000; neighbours 6 As at 2.94 Å, 6 Ni at 3.06 Å, 8 Er at 3.73–4.03 Å
Ni ×4 at 0.6667 0.3333 0.6335; neighbours 3 As at 2.33 Å, 6 Er at 2.90–3.06 Å
As ×4 at 0.6667 0.3333 0.1205; neighbours 3 Ni at 2.33 Å, 6 Er at 2.94–3.02 Å
Volume 52.4 Å³ per formula unit, formation energy -344 kJ/mol
Same arrangement of atoms: SmPtAs, YbNiAs, YPtAs, PrZnGe

Er6Ni20As13
Space group P-6 (No. 174), 39 atoms in the conventional cell
Cell: a = 13.040 Å, c = 3.807 Å
Er ×3 at 0.5286 0.8114 0.0000; neighbours 7 As at 2.92–3.84 Å, 10 Ni at 2.98–3.22 Å, 4 Er at 3.81–3.97 Å
Er ×3 at 0.8101 0.2799 0.5000; neighbours 7 As at 2.90–3.83 Å, 10 Ni at 2.98–3.62 Å, 4 Er at 3.81–3.98 Å
Ni ×3 at 0.8004 0.9086 0.0000; neighbours 4 As at 2.26–2.38 Å, 7 Ni at 2.54–2.79 Å, 1 Er at 3.11 Å
Ni ×1 at 0.3333 0.6667 0.5000; neighbours 3 As at 2.27 Å, 6 Er at 2.98 Å
Ni ×3 at 0.9301 0.0822 0.5000; neighbours 5 As at 2.42–2.64 Å, 9 Ni at 2.67–2.98 Å, 1 Er at 3.62 Å
Ni ×1 at 0.6667 0.3333 0.0000; neighbours 3 As at 2.26 Å, 6 Er at 2.98 Å
Ni ×3 at 0.5649 0.5846 0.0000; neighbours 4 As at 2.35 Å, 4 Ni at 2.72–2.74 Å, 4 Er at 3.11–3.22 Å
Ni ×3 at 0.6826 0.7525 0.5000; neighbours 4 As at 2.37–2.39 Å, 5 Ni at 2.65–2.72 Å, 3 Er at 3.13–3.17 Å
Ni ×3 at 0.9805 0.5632 0.5000; neighbours 4 As at 2.34–2.37 Å, 4 Ni at 2.73–2.74 Å, 4 Er at 3.09–3.22 Å
Ni ×3 at 0.7526 0.0752 0.0000; neighbours 4 As at 2.32–2.39 Å, 5 Ni at 2.54–2.96 Å, 3 Er at 3.05–3.21 Å
As ×3 at 0.4761 0.6156 0.5000; neighbours 5 Ni at 2.27–2.37 Å, 4 Er at 2.96–2.98 Å
As ×3 at 0.7175 0.9507 0.5000; neighbours 7 Ni at 2.34–2.42 Å, 3 Er at 2.92–3.83 Å
As ×3 at 0.8608 0.4738 0.0000; neighbours 5 Ni at 2.26–2.37 Å, 5 Er at 2.96–3.84 Å
As ×3 at 0.9468 0.2296 0.0000; neighbours 7 Ni at 2.32–2.64 Å, 2 Er at 2.90 Å
As ×1 at 0.0000 0.0000 0.0000; neighbours 9 Ni at 2.26–2.56 Å
Volume 560.6 Å³ per formula unit, formation energy -2992 kJ/mol

Er5Zr3Ni16As12
Space group P-62m (No. 189), 36 atoms in the conventional cell
Cell: a = 12.687 Å, c = 3.859 Å
Er ×3 at 0.8165 0.0000 0.5000; neighbours 8 As at 2.91–3.85 Å, 10 Ni at 3.02–3.31 Å, 4 Er at 3.86–4.03 Å
Er ×2 at 0.6667 0.3333 0.0000; neighbours 6 As at 2.94 Å, 9 Ni at 3.18–3.20 Å, 3 Zr at 3.75 Å, 2 Er at 3.86 Å
Zr ×3 at 0.5630 0.5630 0.0000; neighbours 6 As at 2.64–3.30 Å, 8 Ni at 2.79–2.95 Å, 2 Er at 3.75 Å, 2 Zr at 3.86 Å
Ni ×6 at 0.8786 0.5174 0.5000; neighbours 4 As at 2.38–2.50 Å, 3 Ni at 2.67–2.76 Å, 2 Zr at 2.95 Å, 3 Er at 3.18–3.31 Å
Ni ×3 at 0.0000 0.2775 0.5000; neighbours 4 As at 2.31–2.41 Å, 4 Ni at 2.79 Å, 2 Zr at 2.80 Å, 2 Er at 3.10 Å
Ni ×6 at 0.1925 0.8173 0.0000; neighbours 4 As at 2.32–2.42 Å, 4 Ni at 2.76–2.79 Å, 1 Zr at 2.79 Å, 3 Er at 3.11–3.20 Å
Ni ×1 at 0.0000 0.0000 0.0000; neighbours 3 As at 2.25 Å, 6 Er at 3.02 Å
As ×3 at 0.1773 0.0000 0.0000; neighbours 5 Ni at 2.25–2.42 Å, 4 Er at 2.99 Å, 1 Zr at 3.30 Å
As ×3 at 0.6451 0.0000 0.0000; neighbours 6 Ni at 2.32–2.50 Å, 1 Zr at 2.64 Å, 2 Er at 2.91 Å
As ×6 at 0.5188 0.6915 0.5000; neighbours 5 Ni at 2.38–2.41 Å, 2 Zr at 2.76 Å, 3 Er at 2.94–3.85 Å
Volume 537.9 Å³ per formula unit, formation energy -3305 kJ/mol
Same arrangement of atoms: Sm5Zr3Ni16As12, Y5Zr3Ni16As12, Tm5Zr3Ni16As12, Ho5Zr3Ni16As12

ErAsO4
Space group I4_1/amd (No. 141), 24 atoms in the conventional cell, origin choice 2
Cell: a = 7.013 Å, c = 6.248 Å
Er ×4 at 0.0000 0.7500 0.1250; neighbours 8 O at 2.28–2.40 Å
As ×4 at 0.5000 0.7500 0.8750; neighbours 4 O at 1.68 Å
O ×16 at 0.3183 0.7500 0.0502; neighbours 1 As at 1.68 Å, 2 Er at 2.28–2.40 Å
Volume 76.8 Å³ per formula unit, formation energy -1591 kJ/mol
Same arrangement of atoms: TbNbO4, HoPO4, EuAsO4, GdAsO4

ZnEr2As2O
Space group P-1 (No. 2), 6 atoms in the conventional cell
Cell: a = 4.648 Å, b = 4.663 Å, c = 10.510 Å, α = 102.50 °, β = 90.19 °, γ = 119.68 °
Er ×2 at 0.5639 0.6237 0.6960; neighbours 1 O at 1.99 Å, 3 As at 2.81 Å
Zn ×1 at 0.0000 0.5000 0.0000; neighbours 2 As at 2.30 Å
As ×2 at 0.0769 0.6609 0.2257; neighbours 1 Zn at 2.30 Å, 3 Er at 2.81 Å
O ×1 at 0.5000 0.5000 0.5000; neighbours 2 Er at 1.99 Å
Volume 191.5 Å³ per formula unit, formation energy -826 kJ/mol

ErPtAs
Space group P6_3/mmc (No. 194), 12 atoms in the conventional cell
Cell: a = 4.231 Å, c = 14.909 Å
Er ×2 at 0.0000 0.0000 0.0000; neighbours 6 As at 2.99 Å, 6 Pt at 3.17 Å, 8 Er at 3.73–4.23 Å
Er ×2 at 0.0000 0.0000 0.7500; neighbours 6 Pt at 2.98 Å, 6 As at 3.16 Å, 8 Er at 3.73–4.23 Å
As ×4 at 0.6667 0.3333 0.3841; neighbours 3 Pt at 2.46 Å, 6 Er at 2.99–3.16 Å
Pt ×4 at 0.6667 0.3333 0.8645; neighbours 3 As at 2.46 Å, 6 Er at 2.98–3.17 Å
Volume 57.8 Å³ per formula unit, formation energy -381 kJ/mol
Same arrangement of atoms: ErNiAs, HoPtAs, YPtAs, TmNiAs

ErAsS
Space group Pnma (No. 62), 12 atoms in the conventional cell
Cell: a = 16.595 Å, b = 3.773 Å, c = 3.799 Å
Er ×4 at 0.3552 0.7500 0.2331; neighbours 5 S at 2.76–2.79 Å, 4 As at 3.02–3.08 Å
As ×4 at 0.0011 0.2500 0.2216; neighbours 4 As at 2.53–2.83 Å, 4 Er at 3.02–3.08 Å
S ×4 at 0.1868 0.7500 0.2356; neighbours 5 Er at 2.76–2.79 Å
Volume 59.5 Å³ per formula unit, formation energy -523 kJ/mol

EuAs
Space group P-6m2 (No. 187), 4 atoms in the conventional cell
Cell: a = 4.727 Å, c = 5.981 Å
Eu ×1 at 0.3333 0.6667 0.5000; neighbours 6 As at 3.20 Å, 12 Eu at 4.05–4.73 Å
Eu ×1 at 0.6667 0.3333 0.0000; neighbours 6 As at 3.03 Å, 12 Eu at 4.05–4.73 Å
As ×2 at 0.0000 0.0000 0.7786; neighbours 1 As at 2.65 Å, 6 Eu at 3.03–3.20 Å
Volume 57.9 Å³ per formula unit, formation energy -239 kJ/mol